Crystal structures (computed, machine-learned potential, ±1.2 kcal/mol per atom)

### HoH3
Space group P-3c1 (No. 165), 24 atoms in the conventional cell
Cell: a = 6.227 Å, c = 6.480 Å
Ho ×6 at 0.6631 0.0000 0.2500
H ×12 at 0.3219 0.9711 0.4085
H ×4 at 0.6667 0.3333 0.3130
H ×2 at 0.0000 0.0000 0.2500
Volume 36.3 Å³ per formula unit, formation energy -63 kcal/mol

### Nd3GaC
Space group Pmm2 (No. 25), 5 atoms in the conventional cell
Cell: a = 4.978 Å, b = 6.736 Å, c = 3.544 Å
Nd ×1 at 0.0000 0.0000 0.7976
Nd ×2 at 0.5000 0.2649 0.2994
Ga ×1 at 0.0000 0.5000 0.8020
C ×1 at 0.5000 0.0000 0.8011
Volume 118.8 Å³ per formula unit, formation energy -40 kcal/mol